# Polymorphs of MgI2O6 (computed, from a machine-learned potential, ±7 meV/atom)

A) P2_12_12_1, 131.0 Å³ per formula unit, energy above the lowest 49 meV/atom; a = 5.349 Å, b = 5.582 Å, c = 17.551 Å
   Mg: 6 O at 2.05–2.39 Å
   I: 3 O at 1.81–1.84 Å
   O: 1 I at 1.81–1.84 Å, 1 Mg at 2.05–2.39 Å
B) Pbcn, 127.7 Å³ per formula unit, energy above the lowest 43 meV/atom; a = 14.525 Å, b = 6.803 Å, c = 5.169 Å
   Mg: 6 O at 2.04–2.12 Å
   I: 3 O at 1.78–1.83 Å
   O: 1 I at 1.78–1.83 Å, 0 to 2 Mg at 2.04–2.12 Å
C) P3, 127.6 Å³ per formula unit, energy above the lowest 21 meV/atom; a = 5.578 Å, c = 4.735 Å
   Mg: 6 O at 2.07–2.11 Å
   I: 3 O at 1.80 Å
   O: 1 I at 1.80 Å, 1 Mg at 2.07–2.11 Å
D) P2_1/c, 133.7 Å³ per formula unit, energy above the lowest 43 meV/atom; a = 6.613 Å, b = 10.677 Å, c = 8.573 Å, β = 117.9 °
   Mg: 5 O at 1.99–2.09 Å
   I: 3 O at 1.78–1.83 Å
   O: 1 I at 1.78–1.83 Å, 0 to 2 Mg at 1.99–2.09 Å
E) P2_1, 131.1 Å³ per formula unit, energy above the lowest 0 meV/atom; a = 5.478 Å, b = 5.074 Å, c = 9.432 Å, β = 90.3 °
   Mg: 6 O at 2.05–2.11 Å
   I: 3 O at 1.80 Å
   O: 1 I at 1.80 Å, 1 Mg at 2.05–2.11 Å

* * *

# Lowest-energy products of mixtures of solids, 0 K

MgI2 + Co: no products of lower energy found
3 TcO2 + 4 In ⟶ 3 Tc + 2 In2O3   -512 ± 20 kJ/mol
PuF4 + YbF3: no products of lower energy found
TcF4 + CrF3: no products of lower energy found
Ag2S + Li2S: no products of lower energy found
CeBr3 + Bi: no products of lower energy found
HoF3 + Ta: no products of lower energy found
BeI2 + Eu ⟶ Be + EuI2   -348 ± 8 kJ/mol

* * *

MgI2 + PrI3: no products of lower energy found
PtS2 + 2 Ca ⟶ Pt + 2 CaS   -843 ± 16 kJ/mol
WBr6 + SmBr3: no products of lower energy found
B2S3 + Sc2S3: no products of lower energy found
5 Mg3N2 + 13 Mn3N2 ⟶ 6 Mn4N + 15 MgMnN2   -110 ± 130 kJ/mol
MgCl2 + PdCl2: no products of lower energy found
YbF3 + Sn: no products of lower energy found
TcS2 + 2 Mn ⟶ Tc + 2 MnS   -238 ± 16 kJ/mol
17 Eu2S3 + 17 Pr2S3 ⟶ 9 Eu3S4 + 2 Pr10S19 + 7 Pr2EuS4   -412 ± 90 kJ/mol
SrCl2 + In: no products of lower energy found

* * *

# Polymorphs of MgI2O16

1) P-1, 304.8 Å³ per formula unit, relative energy 3 meV/atom
   Mg: 6 O at 1.88–2.35 Å
   I: 5 O at 1.75–2.21 Å, 1 I at 3.19–3.23 Å
   O: 0 to 1 O at 1.20 Å, 0 to 2 I at 1.75–2.21 Å, 0 to 1 Mg at 1.88–2.35 Å

2) P-1, 334.5 Å³ per formula unit, relative energy 0 meV/atom
   Mg: 6 O at 1.88–2.31 Å
   I: 4 O at 1.75–1.80 Å
   O: 0 to 1 O at 1.20 Å, 0 to 1 I at 1.75–1.80 Å, 0 to 1 Mg at 1.88–2.31 Å